Crystal structures (computed, ±0.03 eV per atom)

### Gd2Mo5O18
Space group Pbcn (No. 60), 100 atoms in the conventional cell
Cell: a = 18.973 Å, b = 9.424 Å, c = 9.318 Å
Gd ×8 at 0.3852 0.7335 0.5261; neighbours 8 O at 2.33–2.48 Å
Mo ×8 at 0.6987 0.6292 0.3173; neighbours 5 O at 1.72–2.68 Å
Mo ×4 at 0.5000 0.4665 0.7500; neighbours 4 O at 1.74–1.78 Å
Mo ×8 at 0.4098 0.8571 0.9396; neighbours 4 O at 1.73–1.86 Å
O ×8 at 0.2072 0.8266 0.8642; neighbours 1 Mo at 1.75 Å, 1 Gd at 2.38 Å
O ×8 at 0.6451 0.2470 0.9327; neighbours 2 Mo at 1.86–1.88 Å
O ×8 at 0.4697 0.5728 0.6100; neighbours 1 Mo at 1.74 Å, 1 Gd at 2.34 Å
O ×8 at 0.1747 0.0470 0.6547; neighbours 1 Mo at 1.74 Å, 1 Gd at 2.41 Å
O ×8 at 0.5036 0.1569 0.0046; neighbours 1 Mo at 1.73 Å, 1 Gd at 2.48 Å
O ×8 at 0.9279 0.1393 0.1899; neighbours 2 Mo at 1.78–2.68 Å, 1 Gd at 2.34 Å
O ×8 at 0.4051 0.2069 0.2657; neighbours 1 Mo at 1.73 Å, 1 Gd at 2.33 Å
O ×8 at 0.8823 0.4668 0.0623; neighbours 1 Mo at 1.74 Å, 1 Gd at 2.35 Å
O ×8 at 0.7180 0.1479 0.3880; neighbours 1 Mo at 1.72 Å, 1 Gd at 2.39 Å
Volume 416.5 Å³ per formula unit, formation energy −59.62 eV per formula unit

---

### Na14Zn5Sn3P12O48
Space group P1 (No. 1), 246 atoms in the conventional cell
Cell: a = 8.850 Å, b = 15.305 Å, c = 21.586 Å, α = 90.01 °, β = 90.14 °, γ = 90.33 °
Na: neighbours 6 to 9 O at 2.23–3.04 Å
Zn: neighbours 5 to 6 O at 1.94–2.34 Å
Sn: neighbours 6 O at 1.96–2.09 Å
P: neighbours 4 O at 1.49–1.59 Å
O: neighbours 1 P at 1.49–1.59 Å, 0 to 1 Zn at 1.94–2.34 Å, 0 to 3 Na at 2.23–3.04 Å, 0 to 1 Sn at 1.96–2.09 Å
Volume 974.6 Å³ per formula unit, formation energy −198.23 eV per formula unit